Crystal structures (computed, machine-learned potential, ±5 kJ/mol per atom)

### K2CuH8C4O12
Space group P2_1/c (No. 14), 54 atoms in the conventional cell
Cell: a = 3.690 Å, b = 14.621 Å, c = 11.092 Å, β = 105.82 °
K ×4 at 0.7387 0.3652 0.0114; neighbours 8 O at 2.72–3.05 Å
Cu ×2 at 0.5000 0.5000 0.5000; neighbours 4 O at 1.93 Å
H ×4 at 0.9676 0.1280 0.2599; neighbours 1 O at 0.97 Å
H ×4 at 0.1278 0.3171 0.5268; neighbours 1 O at 0.97 Å
H ×4 at 0.9800 0.7306 0.1999; neighbours 1 O at 0.97 Å
H ×4 at 0.6879 0.7146 0.3401; neighbours 1 O at 0.97 Å
C ×4 at 0.2850 0.5975 0.6753; neighbours 2 O at 1.23–1.28 Å, 1 C at 1.55 Å
C ×4 at 0.5617 0.9763 0.2470; neighbours 2 O at 1.23–1.28 Å, 1 C at 1.55 Å
O ×4 at 0.3167 0.5308 0.3241; neighbours 1 C at 1.28 Å, 1 Cu at 1.94 Å
O ×4 at 0.8440 0.1544 0.7664; neighbours 1 C at 1.23 Å, 1 K at 2.76 Å
O ×4 at 0.2043 0.9085 0.0554; neighbours 1 C at 1.28 Å, 1 Cu at 1.93 Å
O ×4 at 0.6456 0.9790 0.3619; neighbours 1 C at 1.23 Å, 3 K at 2.78–2.86 Å
O ×4 at 0.1442 0.3287 0.8110; neighbours 2 H at 0.97 Å, 2 K at 2.72–3.05 Å
O ×4 at 0.7139 0.7689 0.9265; neighbours 2 H at 0.97 Å, 2 K at 2.76–2.78 Å
Volume 287.9 Å³ per formula unit, formation energy -3455 kJ/mol

### MgCu4H8C2O10
Space group P1 (No. 1), 25 atoms in the conventional cell
Cell: a = 6.143 Å, b = 6.206 Å, c = 7.414 Å, α = 98.27 °, β = 113.12 °, γ = 91.01 °
Mg ×1 at 0.6752 0.4801 0.8793; neighbours 5 O at 1.96–2.10 Å
Cu ×1 at 0.9651 0.0160 0.0179; neighbours 5 O at 1.96–2.36 Å
Cu ×1 at 0.1456 0.4602 0.9115; neighbours 2 O at 1.86–1.89 Å
Cu ×1 at 0.4620 0.8021 0.0506; neighbours 5 O at 1.92–2.28 Å
Cu ×1 at 0.5064 0.2693 0.1067; neighbours 3 O at 1.94–2.13 Å
H ×1 at 0.4285 0.8395 0.5464; neighbours 1 C at 1.10 Å
H ×1 at 0.7221 0.2941 0.4633; neighbours 1 C at 1.11 Å
H ×1 at 0.8142 0.7737 0.7154; neighbours 1 O at 0.97 Å
H ×1 at 0.0464 0.4184 0.1845; neighbours 1 O at 0.97 Å
H ×1 at 0.7999 0.6060 0.2596; neighbours 1 O at 0.97 Å
H ×1 at 0.1939 0.0162 0.8077; neighbours 1 O at 0.97 Å
H ×1 at 0.8258 0.0093 0.2913; neighbours 1 O at 0.98 Å
H ×1 at 0.2485 0.5947 0.6624; neighbours 1 O at 0.98 Å
C ×1 at 0.2771 0.7736 0.4069; neighbours 1 H at 1.10 Å, 2 O at 1.26 Å
C ×1 at 0.7353 0.1726 0.5624; neighbours 1 H at 1.11 Å, 2 O at 1.25–1.26 Å
O ×1 at 0.2626 0.8473 0.2535; neighbours 1 C at 1.26 Å, 2 Cu at 2.28–2.36 Å
O ×1 at 0.6367 0.2147 0.6829; neighbours 1 C at 1.26 Å, 1 Mg at 1.98 Å
O ×1 at 0.8352 0.7351 0.8427; neighbours 1 H at 0.97 Å, 1 Mg at 1.96 Å, 1 Cu at 1.96 Å
O ×1 at 0.9833 0.3407 0.0483; neighbours 1 H at 0.97 Å, 2 Cu at 1.89–1.99 Å, 1 Mg at 2.10 Å
O ×1 at 0.1337 0.6318 0.4156; neighbours 1 C at 1.26 Å
O ×1 at 0.8443 0.0090 0.5451; neighbours 1 C at 1.25 Å
O ×1 at 0.6453 0.5650 0.1511; neighbours 1 H at 0.97 Å, 2 Cu at 1.92 Å, 1 Mg at 2.09 Å
O ×1 at 0.2518 0.0241 0.9503; neighbours 1 H at 0.97 Å, 3 Cu at 1.93–2.02 Å
O ×1 at 0.7436 0.0164 0.1499; neighbours 1 H at 0.98 Å, 3 Cu at 1.96–2.13 Å
O ×1 at 0.3383 0.5668 0.7982; neighbours 1 H at 0.98 Å, 2 Cu at 1.86–2.07 Å, 1 Mg at 2.02 Å
Volume 256.4 Å³ per formula unit, formation energy -2557 kJ/mol

### Mg2Cu2H2CO9
Space group C2/c (No. 15), 64 atoms in the conventional cell
Cell: a = 9.905 Å, b = 7.068 Å, c = 11.217 Å, β = 111.37 °
Mg ×8 at 0.0557 0.6817 0.1499; neighbours 6 O at 1.97–2.18 Å
Cu ×8 at 0.8792 0.3169 0.0840; neighbours 5 O at 1.80–2.27 Å
H ×8 at 0.7281 0.8475 0.8825; neighbours 1 O at 0.96 Å
C ×4 at 0.0000 0.0371 0.2500; neighbours 3 O at 1.25–1.36 Å
O ×8 at 0.0317 0.4214 0.0466; neighbours 1 O at 1.50 Å, 1 Cu at 1.86 Å, 2 Mg at 2.14–2.18 Å
O ×8 at 0.3659 0.1047 0.1689; neighbours 1 H at 0.96 Å, 2 Mg at 1.97–2.04 Å, 1 Cu at 2.27 Å
O ×8 at 0.0216 0.9590 0.1581; neighbours 1 C at 1.25 Å, 1 Mg at 2.00 Å
O ×4 at 0.0000 0.2296 0.2500; neighbours 1 C at 1.36 Å, 2 Cu at 1.91 Å
O ×8 at 0.2725 0.1778 0.4145; neighbours 2 Cu at 1.80 Å, 1 Mg at 2.08 Å
Volume 182.8 Å³ per formula unit, formation energy -2078 kJ/mol

### CuMn2H16C4N22
Space group C2/m (No. 12), 90 atoms in the conventional cell
Cell: a = 9.161 Å, b = 15.780 Å, c = 6.275 Å, β = 90.13 °
Mn ×4 at 0.5000 0.8913 0.0000; neighbours 6 N at 2.20–2.26 Å
Cu ×2 at 0.5000 0.5000 0.5000; neighbours 6 N at 2.02–2.49 Å
H ×8 at 0.3757 0.7302 0.5848; neighbours 1 C at 1.09 Å
H ×8 at 0.5055 0.6766 0.7430; neighbours 1 C at 1.09 Å
H ×8 at 0.7844 0.0989 0.4679; neighbours 1 N at 1.02 Å
H ×8 at 0.8075 0.0862 0.7213; neighbours 1 N at 1.02 Å
C ×8 at 0.4465 0.6748 0.5918; neighbours 2 H at 1.09 Å, 1 N at 1.48 Å, 1 C at 1.51 Å
N ×4 at 0.8724 0.0000 0.1493; neighbours 1 N at 1.15 Å, 1 Cu at 2.49 Å
N ×4 at 0.6563 0.0000 0.9451; neighbours 1 N at 1.20 Å, 2 Mn at 2.26 Å
N ×4 at 0.7655 0.0000 0.0522; neighbours 2 N at 1.15–1.20 Å
N ×8 at 0.6740 0.8011 0.9211; neighbours 1 N at 1.17 Å, 1 Mn at 2.20 Å
N ×4 at 0.7500 0.7500 0.0000; neighbours 2 N at 1.17 Å
N ×8 at 0.5677 0.8920 0.3411; neighbours 1 N at 1.18 Å, 1 Mn at 2.23 Å
N ×4 at 0.5000 0.8923 0.5000; neighbours 2 N at 1.18 Å
N ×8 at 0.8631 0.0949 0.5829; neighbours 2 H at 1.02 Å, 1 C at 1.48 Å, 1 Cu at 2.02 Å
Volume 453.6 Å³ per formula unit, formation energy 589 kJ/mol

### CuH12C4N10
Space group P2_1/c (No. 14), 108 atoms in the conventional cell
Cell: a = 7.458 Å, b = 14.980 Å, c = 11.708 Å, β = 128.07 °
Cu ×2 at 0.5000 0.0000 0.0000; neighbours 4 N at 1.99–2.03 Å
Cu ×2 at 0.0000 0.0000 0.0000; neighbours 4 N at 1.97–2.03 Å
H ×4 at 0.7373 0.6027 0.8615; neighbours 1 C at 1.09 Å
H ×4 at 0.4648 0.6777 0.0162; neighbours 1 C at 1.09 Å
H ×4 at 0.2185 0.2077 0.0804; neighbours 1 C at 1.09 Å
H ×4 at 0.4312 0.3036 0.5562; neighbours 1 C at 1.09 Å
H ×4 at 0.4431 0.6052 0.8872; neighbours 1 C at 1.09 Å
H ×4 at 0.4836 0.2340 0.6977; neighbours 1 C at 1.09 Å
H ×4 at 0.9780 0.8440 0.7370; neighbours 1 C at 1.09 Å
H ×4 at 0.0004 0.6580 0.9926; neighbours 1 C at 1.09 Å
H ×4 at 0.3697 0.4221 0.9239; neighbours 1 C at 1.09 Å
H ×4 at 0.8222 0.7582 0.1886; neighbours 1 C at 1.09 Å
H ×4 at 0.9545 0.2487 0.3266; neighbours 1 C at 1.09 Å
H ×4 at 0.9222 0.9370 0.5446; neighbours 1 C at 1.09 Å
C ×4 at 0.6450 0.7588 0.9117; neighbours 3 H at 1.09 Å, 1 N at 1.49 Å
C ×4 at 0.9103 0.7866 0.6649; neighbours 3 H at 1.09 Å, 1 N at 1.49 Å
C ×4 at 0.8597 0.8785 0.4751; neighbours 3 H at 1.09 Å, 1 N at 1.49 Å
C ×4 at 0.5565 0.8682 0.4968; neighbours 3 H at 1.09 Å, 1 N at 1.49 Å
N ×4 at 0.3790 0.5702 0.2516; neighbours 1 N at 1.16 Å
N ×4 at 0.6651 0.3518 0.4426; neighbours 2 N at 1.16–1.20 Å
N ×4 at 0.2808 0.4808 0.6993; neighbours 1 N at 1.20 Å, 1 Cu at 1.97 Å
N ×4 at 0.5478 0.9545 0.7772; neighbours 2 N at 1.16–1.20 Å
N ×4 at 0.2565 0.3188 0.9873; neighbours 4 C at 1.49 Å
N ×4 at 0.1720 0.0215 0.9195; neighbours 1 N at 1.22 Å, 2 Cu at 2.03 Å
N ×4 at 0.4959 0.3839 0.4153; neighbours 1 N at 1.20 Å, 1 Cu at 1.99 Å
N ×4 at 0.8250 0.3184 0.4655; neighbours 1 N at 1.16 Å
N ×4 at 0.0541 0.4524 0.2944; neighbours 2 N at 1.14–1.22 Å
N ×4 at 0.0572 0.5719 0.8229; neighbours 1 N at 1.14 Å
Volume 257.4 Å³ per formula unit, formation energy 517 kJ/mol

### Cu4H3C2N5
Space group P6_3mc (No. 186), 28 atoms in the conventional cell
Cell: a = 5.698 Å, c = 10.924 Å
Cu ×6 at 0.6658 0.8329 0.7338; neighbours 2 N at 1.89 Å
Cu ×2 at 0.3333 0.6667 0.2517; neighbours 2 N at 1.86–1.94 Å
H ×6 at 0.2370 0.4739 0.0399; neighbours 1 N at 1.02 Å
C ×2 at 0.3333 0.6667 0.5298; neighbours 2 N at 1.18–1.29 Å
C ×2 at 0.0000 0.0000 0.4375; neighbours 2 N at 1.19–1.29 Å
N ×2 at 0.3333 0.6667 0.0738; neighbours 3 H at 1.02 Å, 1 Cu at 1.94 Å
N ×2 at 0.0000 0.0000 0.3196; neighbours 1 C at 1.29 Å, 3 Cu at 1.90 Å
N ×2 at 0.0000 0.0000 0.0461; neighbours 1 C at 1.19 Å
N ×2 at 0.3333 0.6667 0.4220; neighbours 1 C at 1.18 Å, 1 Cu at 1.86 Å
N ×2 at 0.3333 0.6667 0.6476; neighbours 1 C at 1.29 Å, 3 Cu at 1.89 Å
Volume 153.5 Å³ per formula unit, formation energy 127 kJ/mol